Relaxed crystal structures (computed, from a machine-learned potential, ±0.05 eV/atom)

### Be8NbCr3
Space group P3m1 (No. 156), 12 atoms in the conventional cell
Cell: a = 4.330 Å, c = 7.099 Å
Be ×1; neighbours 6 Be at 2.20–2.26 Å, 3 Nb at 2.54 Å, 3 Cr at 2.55 Å
Be ×1; neighbours 6 Be at 2.14 Å, 6 Cr at 2.54 Å
Be ×3; neighbours 6 Be at 2.12–2.26 Å, 4 Cr at 2.50–2.66 Å, 2 Nb at 2.57 Å
Be ×3; neighbours 6 Be at 2.13–2.21 Å, 5 Cr at 2.47–2.52 Å, 1 Nb at 2.58 Å
Nb ×1; neighbours 12 Be at 2.54–2.58 Å, 4 Cr at 2.68 Å
Cr ×1; neighbours 12 Be at 2.52–2.66 Å, 1 Cr at 2.56 Å, 3 Nb at 2.68 Å
Cr ×1; neighbours 12 Be at 2.50–2.54 Å, 4 Cr at 2.56–2.65 Å
Cr ×1; neighbours 12 Be at 2.47–2.54 Å, 3 Cr at 2.65 Å, 1 Nb at 2.69 Å
Volume 115.3 Å³ per formula unit, formation energy -0.188 eV/atom

---

### BeCrO4
Space group P-1 (No. 2), 12 atoms in the conventional cell
Cell: a = 4.835 Å, b = 4.905 Å, c = 7.225 Å, α = 82.06 °, β = 70.99 °, γ = 67.46 °
Be ×2; neighbours 4 O at 1.61–1.66 Å
Cr ×2; neighbours 4 O at 1.57–1.75 Å
O ×2; neighbours 1 Be at 1.61 Å, 1 Cr at 1.65 Å
O ×2; neighbours 1 Cr at 1.57 Å
O ×2; neighbours 2 Be at 1.62–1.66 Å, 1 Cr at 1.75 Å
O ×2; neighbours 1 Be at 1.61 Å, 1 Cr at 1.65 Å
Volume 74.8 Å³ per formula unit, formation energy -2.035 eV/atom

---

### Be3Cr2Si3O12
Space group P2_1/c (No. 14), 80 atoms in the conventional cell
Cell: a = 7.864 Å, b = 7.334 Å, c = 15.636 Å, β = 120.07 °
Be ×4; neighbours 4 O at 1.51–1.72 Å
Be ×4; neighbours 4 O at 1.52–1.78 Å
Be ×4; neighbours 4 O at 1.51–1.76 Å
Cr ×4; neighbours 6 O at 1.93–2.11 Å
Cr ×4; neighbours 6 O at 1.92–2.07 Å
Si ×4; neighbours 4 O at 1.56–1.69 Å
Si ×4; neighbours 4 O at 1.56–1.69 Å
Si ×4; neighbours 4 O at 1.56–1.69 Å
O ×4; neighbours 1 Si at 1.64 Å, 1 Be at 1.65 Å, 1 Cr at 1.98 Å
O ×4; neighbours 1 Si at 1.63 Å, 1 Be at 1.64 Å, 1 Cr at 1.95 Å
O ×4; neighbours 1 Be at 1.62 Å, 1 Si at 1.64 Å, 1 Cr at 1.93 Å
O ×4; neighbours 1 Be at 1.62 Å, 1 Si at 1.64 Å, 1 Cr at 1.92 Å
O ×4; neighbours 1 Si at 1.65 Å, 1 Be at 1.66 Å, 1 Cr at 1.99 Å
O ×4; neighbours 1 Si at 1.69 Å, 1 Be at 1.78 Å, 2 Cr at 2.06–2.11 Å
O ×4; neighbours 1 Si at 1.64 Å, 1 Be at 1.65 Å, 1 Cr at 1.99 Å
O ×4; neighbours 1 Be at 1.52 Å, 1 Si at 1.56 Å
O ×4; neighbours 1 Be at 1.51 Å, 1 Si at 1.56 Å
O ×4; neighbours 1 Be at 1.51 Å, 1 Si at 1.56 Å
O ×4; neighbours 1 Si at 1.69 Å, 1 Be at 1.72 Å, 2 Cr at 2.07 Å
O ×4; neighbours 1 Si at 1.69 Å, 1 Be at 1.76 Å, 2 Cr at 2.05–2.10 Å
Volume 195.1 Å³ per formula unit, formation energy -2.805 eV/atom